LiMnVF6 polymorphs (computed, ±6 kJ/mol)

a) P321, 100.0 Å³ per formula unit, energy above the lowest 0.0 kJ/mol
   Li: 6 F at 2.00 Å
   Li: 6 F at 1.98–2.01 Å
   Mn: 6 F at 2.08–2.17 Å
   V: 6 F at 1.92–1.96 Å
   F: 1 V at 1.94 Å, 1 Li at 2.01 Å, 1 Mn at 2.10 Å
   F: 1 V at 1.96 Å, 1 Li at 1.98 Å, 1 Mn at 2.08 Å
   F: 1 V at 1.92 Å, 1 Li at 2.00 Å, 1 Mn at 2.17 Å

b) P4_2nm, 103.1 Å³ per formula unit, energy above the lowest 8.5 kJ/mol
   Li: 6 F at 2.02–2.08 Å
   Mn: 6 F at 2.07–2.12 Å
   V: 6 F at 1.92–1.95 Å
   F: 1 V at 1.95 Å, 1 Li at 2.05 Å, 1 Mn at 2.07 Å
   F: 1 V at 1.95 Å, 1 Li at 2.02 Å, 1 Mn at 2.12 Å
   F: 1 V at 1.92 Å, 1 Li at 2.08 Å, 1 Mn at 2.11 Å


LiMnVH2P2O10 polymorphs (±11 kJ/mol)

1) P-1, 169.6 Å³ per formula unit, relative energy 10.6 kJ/mol
   Li: 5 O at 1.88–2.31 Å
   Mn: 6 O at 1.88–2.13 Å
   V: 6 O at 1.88–1.95 Å
   P: 4 O at 1.50–1.55 Å
   H: 1 O at 0.97 Å
   O: 0 to 1 H at 0.97 Å, 0 to 1 V at 1.88–1.95 Å, 0 to 1 Li at 1.88–2.31 Å, 0 to 1 Mn at 1.88–2.13 Å, 0 to 1 P at 1.50–1.55 Å

2) P1, 209.3 Å³ per formula unit, relative energy 1493.4 kJ/mol
   Li: 4 O at 1.84–2.09 Å
   Mn: 5 O at 1.88–2.20 Å, 1 P at 2.42 Å
   V: 5 O at 1.82–2.11 Å
   P: 1 H at 1.39 Å, 2 to 3 O at 1.51–1.55 Å, 0 to 1 Mn at 2.42 Å
   H: 1 P at 1.39 Å
   O: 0 to 2 O at 1.42–1.48 Å, 0 to 1 V at 1.82–2.11 Å, 0 to 1 P at 1.51–1.55 Å, 0 to 1 Li at 1.84–2.09 Å, 0 to 1 Mn at 1.88–2.20 Å

3) P-1, 168.3 Å³ per formula unit, relative energy 0.0 kJ/mol
   Li: 6 O at 2.00–2.10 Å
   Mn: 6 O at 1.90–2.16 Å
   V: 6 O at 1.88–1.94 Å
   P: 4 O at 1.53 Å
   H: 1 O at 0.97 Å
   O: 0 to 1 H at 0.97 Å, 0 to 1 V at 1.88–1.94 Å, 0 to 1 Li at 2.00–2.10 Å, 0 to 1 Mn at 1.90–2.16 Å, 0 to 1 P at 1.53 Å

4) P-1, 167.6 Å³ per formula unit, relative energy 2.5 kJ/mol
   Li: 6 O at 1.96–2.15 Å
   Mn: 6 O at 1.89–2.09 Å
   V: 6 O at 1.83–1.99 Å
   P: 4 O at 1.51–1.55 Å
   H: 1 O at 0.98 Å
   O: 0 to 1 P at 1.51–1.55 Å, 0 to 1 Mn at 1.89–2.09 Å, 0 to 1 Li at 1.96–2.15 Å, 0 to 1 V at 1.83–1.99 Å, 0 to 1 H at 0.98 Å


LiMnVP3O12 polymorphs (±7 meV/atom)

a) P1, 210.6 Å³ per formula unit, energy above the lowest 6 meV/atom; a = 8.120 Å, b = 8.169 Å, c = 8.454 Å, α = 89.9 °, β = 63.5 °, γ = 60.9 °
   Li: 4 O at 1.99–2.46 Å
   Mn: 6 O at 1.88–2.25 Å
   V: 6 O at 1.77–1.95 Å
   P: 4 O at 1.48–1.60 Å
   O: 1 P at 1.48–1.60 Å, 0 to 1 V at 1.77–1.95 Å, 0 to 1 Mn at 1.88–2.25 Å, 0 to 1 Li at 1.99–2.46 Å

b) P1, 213.2 Å³ per formula unit, energy above the lowest 4 meV/atom; a = 8.148 Å, b = 8.213 Å, c = 8.550 Å, α = 90.0 °, β = 117.0 °, γ = 119.2 °
   Li: 4 O at 1.86–2.42 Å
   Mn: 6 O at 1.88–2.23 Å
   V: 6 O at 1.76–2.01 Å
   P: 4 O at 1.48–1.61 Å
   O: 1 P at 1.48–1.61 Å, 0 to 1 V at 1.76–2.01 Å, 0 to 1 Li at 1.86–2.42 Å, 0 to 1 Mn at 1.88–2.23 Å

c) P-1, 215.1 Å³ per formula unit, energy above the lowest 0 meV/atom; a = 8.258 Å, b = 8.365 Å, c = 8.480 Å, α = 89.8 °, β = 61.8 °, γ = 60.7 °
   Li: 5 O at 1.89–2.14 Å
   Mn: 6 O at 1.89–2.21 Å
   V: 6 O at 1.77–1.98 Å
   P: 4 O at 1.47–1.60 Å
   O: 1 P at 1.47–1.60 Å, 0 to 1 V at 1.77–1.98 Å, 0 to 1 Li at 1.89–2.14 Å, 0 to 1 Mn at 1.89–2.21 Å


LiMo2O4 polymorphs (±5 kJ/mol)

1) I-4m2, 71.8 Å³ per formula unit, relative energy 0.0 kJ/mol; a = 6.050 Å, c = 7.847 Å
   Li (0.000, 0.000, 0.500): 4 O at 1.99 Å
   Li (0.000, 0.500, 0.250): 4 O at 1.78 Å
   Mo (0.732, 0.500, 0.605): 6 O at 2.03–2.15 Å, 3 Mo at 2.58–2.81 Å
   O (0.733, 0.500, 0.345): 1 Li at 1.78 Å, 3 Mo at 2.03 Å
   O (0.287, 0.000, 0.376): 1 Li at 1.99 Å, 3 Mo at 2.08–2.15 Å
2) R3m, 72.5 Å³ per formula unit, relative energy 12.1 kJ/mol; a = 5.978 Å, c = 14.049 Å
   Li (0.000, 0.000, 0.874): 4 O at 1.75–1.77 Å
   Li (0.000, 0.000, 0.119): 4 O at 1.98 Å
   Mo (0.000, 0.000, 0.518): 6 O at 2.05–2.12 Å, 3 Mo at 2.57 Å
   Mo (0.309, 0.155, 0.661): 6 O at 2.01–2.10 Å, 3 Mo at 2.57–2.77 Å
   O (0.851, 0.702, 0.414): 1 Li at 1.98 Å, 3 Mo at 2.10 Å
   O (0.000, 0.000, 0.260): 1 Li at 1.98 Å, 3 Mo at 2.09 Å
   O (0.176, 0.351, 0.585): 1 Li at 1.75 Å, 3 Mo at 2.03–2.05 Å
   O (0.000, 0.000, 0.748): 1 Li at 1.77 Å, 3 Mo at 2.01 Å


LiMo2P3O13 polymorphs (±3 kcal/mol)

1) C2/c, 268.9 Å³ per formula unit, energy above the lowest 0.8 kcal/mol
   Li: 4 O at 2.01–2.14 Å
   Mo: 6 O at 1.65–2.34 Å
   P: 4 O at 1.50–1.60 Å
   O: 0 to 2 P at 1.50–1.60 Å, 0 to 1 Mo at 1.65–2.34 Å, 0 to 1 Li at 2.01–2.14 Å
2) P2_1, 273.7 Å³ per formula unit, energy above the lowest 12.2 kcal/mol
   Li: 3 O at 1.96–2.05 Å
   Mo: 6 O at 1.66–2.20 Å
   P: 4 O at 1.50–1.60 Å
   O: 0 to 1 Mo at 1.66–2.20 Å, 0 to 1 Li at 1.96–2.05 Å, 0 to 2 P at 1.50–1.60 Å
3) P2_1/c, 242.0 Å³ per formula unit, energy above the lowest 0.0 kcal/mol
   Li: 4 O at 1.98–2.41 Å
   Mo: 6 O at 1.66–2.31 Å
   P: 4 O at 1.50–1.60 Å
   O: 0 to 2 P at 1.50–1.60 Å, 0 to 1 Mo at 1.66–2.31 Å, 0 to 1 Li at 1.98–2.41 Å


LiMoO2 polymorphs (±3 kJ/mol)

a) C2/m, 36.1 Å³ per formula unit, relative energy 0.0 kJ/mol; a = 10.545 Å, b = 2.793 Å, c = 4.980 Å, β = 99.7 °
   Li (0.000, 0.500, 0.000): 6 O at 2.02–2.15 Å
   Li (0.000, 0.000, 0.500): 6 O at 2.00–2.19 Å
   Mo (0.752, 0.000, 0.718): 6 O at 2.07–2.13 Å, 4 Mo at 2.57–2.79 Å
   O (0.612, 0.000, 0.371): 3 Li at 2.00–2.02 Å, 3 Mo at 2.07–2.10 Å
   O (0.864, 0.000, 0.116): 3 Mo at 2.12 Å, 3 Li at 2.15–2.19 Å

b) Pnnm, 36.0 Å³ per formula unit, relative energy 91.1 kJ/mol; a = 5.123 Å, b = 5.222 Å, c = 2.690 Å
   Li (0.500, 0.000, 0.500): 6 O at 2.09 Å
   Mo (0.500, 0.500, 0.500): 6 O at 2.07–2.11 Å, 2 Mo at 2.69 Å
   O (0.816, 0.253, 0.500): 3 Mo at 2.07–2.11 Å, 3 Li at 2.09 Å

c) P2_1/c, 36.6 Å³ per formula unit, relative energy 73.6 kJ/mol; a = 5.525 Å, b = 5.187 Å, c = 5.831 Å, β = 118.8 °
   Li (0.738, 0.997, 0.986): 6 O at 2.04–2.17 Å
   Mo (0.777, 0.496, 0.993): 6 O at 2.05–2.16 Å, 1 Mo at 2.43 Å
   O (0.588, 0.234, 0.667): 3 Li at 2.04–2.14 Å, 3 Mo at 2.14–2.16 Å
   O (0.910, 0.765, 0.817): 3 Mo at 2.05–2.08 Å, 3 Li at 2.05–2.17 Å

d) R-3m, 35.3 Å³ per formula unit, relative energy 31.4 kJ/mol; a = 2.771 Å, c = 15.923 Å
   Li (0.667, 0.333, 0.833): 6 O at 2.05 Å
   Mo (0.000, 0.000, 0.000): 6 O at 2.11 Å, 6 Mo at 2.77 Å
   O (0.333, 0.667, 0.914): 3 Li at 2.05 Å, 3 Mo at 2.11 Å